## Relaxed crystal structure (calculated, ±0.7 kcal/mol per atom)

Na3Sn2Si2PO12
Space group Cc (No. 9), 80 atoms in the conventional cell
Cell: a = 15.386 Å, b = 8.896 Å, c = 8.958 Å, β = 125.23 °
Na ×4 at 0.7475 0.7450 0.4996; neighbours 6 O at 2.36–2.51 Å
Na ×4 at 0.1750 0.5725 0.2395; neighbours 8 O at 2.35–2.80 Å
Na ×4 at 0.8178 0.5632 0.2479; neighbours 8 O at 2.34–2.95 Å
Si ×4 at 0.0001 0.4552 0.2496; neighbours 4 O at 1.61–1.63 Å
Si ×4 at 0.6493 0.4006 0.2623; neighbours 4 O at 1.60–1.64 Å
Sn ×4 at 0.3953 0.2495 0.9401; neighbours 6 O at 1.95–2.09 Å
Sn ×4 at 0.6058 0.7457 0.0611; neighbours 6 O at 1.98–2.14 Å
P ×4 at 0.8516 0.9015 0.2396; neighbours 4 O at 1.52–1.54 Å
O ×4 at 0.8329 0.8740 0.0541; neighbours 1 P at 1.53 Å, 1 Sn at 2.08 Å, 1 Na at 2.48 Å
O ×4 at 0.9174 0.5569 0.0716; neighbours 1 Si at 1.63 Å, 1 Sn at 1.99 Å, 2 Na at 2.60–2.76 Å
O ×4 at 0.0407 0.8228 0.1018; neighbours 1 Si at 1.60 Å, 1 Sn at 1.95 Å, 1 Na at 2.80 Å
O ×4 at 0.1694 0.1298 0.9577; neighbours 1 Si at 1.61 Å, 1 Sn at 1.98 Å, 1 Na at 2.34 Å
O ×4 at 0.0798 0.4400 0.9272; neighbours 1 Si at 1.63 Å, 1 Sn at 2.01 Å, 2 Na at 2.58–2.80 Å
O ×4 at 0.9556 0.1688 0.8929; neighbours 1 P at 1.52 Å, 1 Sn at 2.02 Å, 1 Na at 2.95 Å
O ×4 at 0.2413 0.1842 0.7537; neighbours 1 Si at 1.64 Å, 1 Sn at 2.04 Å, 3 Na at 2.36–2.51 Å
O ×4 at 0.9202 0.6464 0.7687; neighbours 1 Si at 1.61 Å, 1 Sn at 2.01 Å, 2 Na at 2.38–2.50 Å
O ×4 at 0.3439 0.4289 0.7569; neighbours 1 P at 1.53 Å, 1 Sn at 2.09 Å, 2 Na at 2.50 Å
O ×4 at 0.7651 0.8259 0.2501; neighbours 1 P at 1.54 Å, 1 Sn at 2.14 Å, 3 Na at 2.48–2.57 Å
O ×4 at 0.0817 0.3593 0.2283; neighbours 1 Si at 1.62 Å, 1 Sn at 2.01 Å, 2 Na at 2.35–2.51 Å
O ×4 at 0.6598 0.5798 0.2474; neighbours 1 Si at 1.62 Å, 1 Sn at 2.01 Å, 2 Na at 2.36–2.43 Å
Volume 250.4 Å³ per formula unit, formation energy -1160 kcal/mol